Relaxed crystal structures (computed, ±0.7 kcal/mol per atom)

Ca3Ga2Si3O12
Space group Ia-3d (No. 230), 160 atoms in the conventional cell
Cell: a = 11.937 Å
Ca ×24 at 0.7500 0.1250 0.5000; neighbours 8 O at 2.34–2.48 Å
Ga ×16 at 0.2500 0.2500 0.2500; neighbours 6 O at 1.98 Å
Si ×24 at 0.0000 0.2500 0.8750; neighbours 4 O at 1.64 Å
O ×96 at 0.5479 0.1541 0.5388; neighbours 1 Si at 1.64 Å, 1 Ga at 1.98 Å, 2 Ca at 2.34–2.48 Å
Volume 212.6 Å³ per formula unit, formation energy −1452 kcal/mol
Same arrangement of atoms: Li3Cr2As3O12, Ca3Al2Ge3O12, Al2W3Si3O12, Mn3Al2Si3O12

Ca2GaSi2O7
Space group P1 (No. 1), 24 atoms in the conventional cell
Cell: a = 4.963 Å, b = 7.700 Å, c = 7.989 Å, α = 86.64 °, β = 86.10 °, γ = 89.54 °
Ca ×1 at 0.4802 0.1711 0.3208; neighbours 8 O at 2.36–3.11 Å
Ca ×1 at 0.5104 0.8337 0.6598; neighbours 7 O at 2.29–2.94 Å
Ca ×1 at 0.4863 0.6577 0.1755; neighbours 8 O at 2.32–3.11 Å
Ca ×1 at 0.4759 0.3304 0.8172; neighbours 7 O at 2.38–2.83 Å
Ga ×1 at 0.0130 0.9919 0.0184; neighbours 4 O at 1.81–1.84 Å
Ga ×1 at 0.8742 0.5035 0.5191; neighbours 3 O at 2.03–2.31 Å
Si ×1 at 0.0081 0.6588 0.8749; neighbours 4 O at 1.58–1.66 Å
Si ×1 at 0.9339 0.3486 0.1012; neighbours 4 O at 1.59–1.67 Å
Si ×1 at 0.0408 0.1254 0.6461; neighbours 4 O at 1.59–1.67 Å
Si ×1 at 0.0414 0.8619 0.3702; neighbours 4 O at 1.60–1.68 Å
O ×1 at 0.1944 0.0624 0.8181; neighbours 1 Si at 1.66 Å, 1 Ga at 1.84 Å, 2 Ca at 2.50–2.67 Å
O ×1 at 0.2180 0.9418 0.1977; neighbours 1 Si at 1.67 Å, 1 Ga at 1.83 Å, 2 Ca at 2.49–2.56 Å
O ×1 at 0.7789 0.1658 0.0696; neighbours 1 Si at 1.65 Å, 1 Ga at 1.81 Å, 2 Ca at 2.41–2.83 Å
O ×1 at 0.7621 0.4234 0.2579; neighbours 1 Si at 1.60 Å, 1 Ga at 2.31 Å, 2 Ca at 2.35–2.41 Å
O ×1 at 0.8521 0.7809 0.0131; neighbours 1 Si at 1.64 Å, 1 Ga at 1.82 Å, 1 Ca at 2.33 Å
O ×1 at 0.9393 0.7328 0.6947; neighbours 1 Si at 1.58 Å, 2 Ca at 2.29–2.94 Å
O ×1 at 0.1720 0.3120 0.5824; neighbours 1 Si at 1.62 Å, 1 Ga at 2.14 Å, 2 Ca at 2.50–2.77 Å
O ×1 at 0.1490 0.6641 0.3904; neighbours 1 Si at 1.61 Å, 1 Ga at 2.03 Å, 1 Ca at 2.32 Å
O ×1 at 0.1741 0.9936 0.5030; neighbours 2 Si at 1.67 Å, 2 Ca at 2.41–2.44 Å
O ×1 at 0.8720 0.4646 0.9254; neighbours 2 Si at 1.66 Å, 2 Ca at 2.46–3.11 Å
O ×1 at 0.3290 0.6464 0.8939; neighbours 1 Si at 1.61 Å, 3 Ca at 2.42–2.63 Å
O ×1 at 0.2517 0.3277 0.1108; neighbours 1 Si at 1.59 Å, 3 Ca at 2.36–2.89 Å
O ×1 at 0.7211 0.1134 0.6692; neighbours 1 Si at 1.59 Å, 3 Ca at 2.38–3.11 Å
O ×1 at 0.7219 0.8879 0.3707; neighbours 1 Si at 1.60 Å, 3 Ca at 2.48–2.75 Å
Volume 152.0 Å³ per formula unit, formation energy −849 kcal/mol

Ca2Ga2SiO7
Space group P2_1 (No. 4), 24 atoms in the conventional cell
Cell: a = 5.100 Å, b = 7.770 Å, c = 7.811 Å, β = 90.66 °
Ca ×2 at 0.9790 0.6504 0.9314; neighbours 7 O at 2.39–2.82 Å
Ca ×2 at 0.0037 0.3323 0.5996; neighbours 8 O at 2.41–2.75 Å
Ga ×2 at 0.4956 0.4983 0.2598; neighbours 4 O at 1.81–1.84 Å
Ga ×2 at 0.5325 0.8596 0.1063; neighbours 4 O at 1.78–1.86 Å
Si ×2 at 0.5618 0.1451 0.3931; neighbours 4 O at 1.59–1.65 Å
O ×2 at 0.3089 0.5233 0.7540; neighbours 1 Si at 1.63 Å, 1 Ga at 1.86 Å, 2 Ca at 2.40–2.46 Å
O ×2 at 0.2853 0.5804 0.4315; neighbours 1 Si at 1.65 Å, 1 Ga at 1.84 Å, 2 Ca at 2.46–2.75 Å
O ×2 at 0.2907 0.4082 0.0914; neighbours 2 Ga at 1.81–1.84 Å, 2 Ca at 2.44–2.75 Å
O ×2 at 0.7107 0.6669 0.1822; neighbours 2 Ga at 1.82–1.85 Å, 2 Ca at 2.41–2.57 Å
O ×2 at 0.6988 0.3323 0.3619; neighbours 1 Si at 1.63 Å, 1 Ga at 1.83 Å, 1 Ca at 2.41 Å
O ×2 at 0.1848 0.8590 0.1137; neighbours 1 Ga at 1.78 Å, 3 Ca at 2.39–2.46 Å
O ×2 at 0.2499 0.1441 0.3985; neighbours 1 Si at 1.59 Å, 3 Ca at 2.50–2.82 Å
Volume 154.8 Å³ per formula unit, formation energy −818 kcal/mol

Ca3Ga2Sn2SiO12
Space group I4_1/acd (No. 142), 160 atoms in the conventional cell, origin choice 2
Cell: a = 12.482 Å, c = 12.290 Å
Ca ×8 at 0.5000 0.2500 0.3750; neighbours 8 O at 2.44–2.46 Å
Ca ×16 at 0.1240 0.5000 0.2500; neighbours 8 O at 2.36–2.63 Å
Ga ×16 at 0.7500 0.8761 0.0000; neighbours 4 O at 1.85 Å
Si ×8 at 0.0000 0.7500 0.1250; neighbours 4 O at 1.64 Å
Sn ×16 at 0.5000 0.0000 0.0000; neighbours 6 O at 2.02–2.11 Å
O ×32 at 0.4541 0.1572 0.5430; neighbours 1 Si at 1.64 Å, 1 Sn at 2.11 Å, 2 Ca at 2.44–2.63 Å
O ×32 at 0.4706 0.0565 0.8487; neighbours 1 Ga at 1.85 Å, 1 Sn at 2.02 Å, 2 Ca at 2.37–2.46 Å
O ×32 at 0.6508 0.9733 0.9482; neighbours 1 Ga at 1.85 Å, 1 Sn at 2.02 Å, 2 Ca at 2.36–2.48 Å
Volume 239.3 Å³ per formula unit, formation energy −1283 kcal/mol
Same arrangement of atoms: Ca3Fe2Hf2SiO12, Ca3Fe2Zr2SiO12

Ca3Ga3TaSi2O14
Space group P321 (No. 150), 23 atoms in the conventional cell
Cell: a = 8.078 Å, c = 4.965 Å
Ca ×3 at 0.0000 0.4241 0.0000; neighbours 8 O at 2.35–2.85 Å
Ta ×1 at 0.0000 0.0000 0.0000; neighbours 6 O at 1.98 Å
Ga ×3 at 0.2550 0.2550 0.5000; neighbours 4 O at 1.83–1.85 Å
Si ×2 at 0.3333 0.6667 0.5512; neighbours 4 O at 1.59–1.64 Å
O ×6 at 0.0839 0.2249 0.2364; neighbours 1 Ga at 1.83 Å, 1 Ta at 1.98 Å, 1 Ca at 2.35 Å
O ×6 at 0.3202 0.4760 0.6903; neighbours 1 Si at 1.64 Å, 1 Ga at 1.85 Å, 2 Ca at 2.37–2.85 Å
O ×2 at 0.3333 0.6667 0.2303; neighbours 1 Si at 1.59 Å, 3 Ca at 2.67 Å
Volume 280.6 Å³ per formula unit, formation energy −1609 kcal/mol
Same arrangement of atoms: Ba3Fe3NbSi2O14, Ca3Ga3NbSi2O14, Sr3Zn3P2TeO14, Ba3Fe3TaSi2O14

Ca3Ga2Sn3O12
Space group I4_1/acd (No. 142), 160 atoms in the conventional cell, origin choice 2
Cell: a = 12.602 Å, c = 12.744 Å
Ca ×8 at 0.0000 0.7500 0.3750; neighbours 8 O at 2.39–2.57 Å
Ca ×16 at 0.7500 0.3782 0.0000; neighbours 8 O at 2.43–2.57 Å
Ga ×16 at 0.2500 0.1273 0.5000; neighbours 4 O at 1.85 Å
Sn ×16 at 0.7500 0.2500 0.7500; neighbours 6 O at 2.04–2.06 Å
Sn ×8 at 0.0000 0.7500 0.6250; neighbours 4 O at 1.93 Å
O ×32 at 0.5987 0.3079 0.7256; neighbours 2 Sn at 1.93–2.06 Å, 2 Ca at 2.39–2.47 Å
O ×32 at 0.7997 0.2216 0.1000; neighbours 1 Ga at 1.85 Å, 1 Sn at 2.04 Å, 2 Ca at 2.43–2.57 Å
O ×32 at 0.7151 0.6009 0.3022; neighbours 1 Ga at 1.85 Å, 1 Sn at 2.04 Å, 2 Ca at 2.44–2.57 Å
Volume 253.0 Å³ per formula unit, formation energy −1168 kcal/mol


Relaxed crystal structures (±0.03 eV per atom)

### Ca3Ga2Sn3O12
Space group Ia-3d (No. 230), 160 atoms in the conventional cell
Cell: a = 12.678 Å
Ca ×24 at 0.1250 0.0000 0.2500; neighbours 8 O at 2.43–2.53 Å
Ga ×16 at 0.5000 0.5000 0.5000; neighbours 6 O at 1.99 Å
Sn ×24 at 0.3750 0.0000 0.2500; neighbours 4 O at 1.94 Å
O ×96 at 0.6046 0.6970 0.7767; neighbours 1 Sn at 1.94 Å, 1 Ga at 1.99 Å, 2 Ca at 2.43–2.53 Å
Volume 254.7 Å³ per formula unit, formation energy -48.34 eV per formula unit

### Ca2GaVO6
Space group Fm-3m (No. 225), 40 atoms in the conventional cell
Cell: a = 7.546 Å
Ca ×8 at 0.2500 0.2500 0.2500; neighbours 12 O at 2.67 Å
V ×4 at 0.5000 0.0000 0.0000; neighbours 6 O at 1.85 Å
Ga ×4 at 0.5000 0.0000 0.5000; neighbours 6 O at 1.93 Å
O ×24 at 0.2552 0.0000 0.0000; neighbours 1 V at 1.85 Å, 1 Ga at 1.93 Å, 4 Ca at 2.67 Å
Volume 107.4 Å³ per formula unit, formation energy -27.50 eV per formula unit

### CaGa4W2O12
Space group P1 (No. 1), 19 atoms in the conventional cell
Cell: a = 5.221 Å, b = 5.253 Å, c = 8.931 Å, α = 86.03 °, β = 83.77 °, γ = 72.78 °
Ca ×1 at 0.3263 0.0657 0.8157; neighbours 7 O at 2.23–2.94 Å
Ga ×1 at 0.9729 0.8097 0.6922; neighbours 4 O at 1.81–1.98 Å
Ga ×1 at 0.9594 0.9743 0.3457; neighbours 5 O at 1.90–1.98 Å
Ga ×1 at 0.5729 0.4737 0.8335; neighbours 6 O at 1.92–2.17 Å
Ga ×1 at 0.4674 0.4877 0.1422; neighbours 5 O at 1.86–2.06 Å
W ×1 at 0.8592 0.9434 0.0239; neighbours 6 O at 1.93–2.17 Å
W ×1 at 0.5606 0.5480 0.4856; neighbours 6 O at 1.78–2.22 Å
O ×1 at 0.1500 0.6958 0.8670; neighbours 2 Ga at 1.87–2.17 Å, 1 W at 2.14 Å, 1 Ca at 2.38 Å
O ×1 at 0.1249 0.7561 0.1689; neighbours 2 Ga at 1.92–1.98 Å, 1 W at 1.99 Å
O ×1 at 0.1671 0.8287 0.5133; neighbours 2 Ga at 1.81–1.92 Å, 1 W at 2.15 Å
O ×1 at 0.4731 0.2372 0.0006; neighbours 2 Ga at 1.88–2.00 Å, 1 W at 2.17 Å, 1 Ca at 2.24 Å
O ×1 at 0.4226 0.3832 0.6603; neighbours 1 W at 1.91 Å, 1 Ga at 1.95 Å, 1 Ca at 2.23 Å
O ×1 at 0.4099 0.4231 0.3483; neighbours 1 W at 1.78 Å, 1 Ga at 1.86 Å
O ×1 at 0.6631 0.7209 0.6834; neighbours 2 Ga at 1.82–1.92 Å, 1 W at 2.22 Å, 1 Ca at 2.39 Å
O ×1 at 0.6694 0.8238 0.3898; neighbours 1 W at 1.83 Å, 1 Ga at 1.90 Å
O ×1 at 0.6293 0.6872 0.9897; neighbours 2 Ga at 1.93 Å, 1 W at 2.11 Å, 1 Ca at 2.67 Å
O ×1 at 0.8763 0.2981 0.4603; neighbours 1 W at 1.78 Å, 1 Ga at 1.96 Å
O ×1 at 0.8653 0.1386 0.8084; neighbours 2 Ga at 1.97 Å, 1 W at 2.12 Å, 2 Ca at 2.33–2.94 Å
O ×1 at 0.8306 0.2045 0.1712; neighbours 1 W at 1.93 Å, 2 Ga at 1.96–2.06 Å
Volume 232.4 Å³ per formula unit, formation energy -39.62 eV per formula unit